# Relaxed crystal structure (computed, ±3 kJ/mol per atom)

### Nd10Si10N17ClO9
Space group P1 (No. 1), 94 atoms in the conventional cell
Cell: a = 10.427 Å, b = 11.091 Å, c = 11.507 Å, α = 90.09 °, β = 90.13 °, γ = 90.05 °
Nd: neighbours 3 to 6 N at 2.28–3.30 Å, 2 to 4 O at 2.35–2.86 Å, 0 to 1 Cl at 3.04–3.09 Å
Si: neighbours 0 to 2 O at 1.65–1.70 Å, 2 to 4 N at 1.68–1.76 Å
N: neighbours 1 to 2 Si at 1.68–1.76 Å, 2 to 4 Nd at 2.28–3.30 Å
Cl: neighbours 3 Nd at 3.04–3.09 Å
O: neighbours 1 Si at 1.65–1.70 Å, 3 to 4 Nd at 2.35–2.86 Å
Volume 665.3 Å³ per formula unit, formation energy -10012 kJ/mol